# Coordination of Pd by O alone, 303 crystal sites (computed, from a machine-learned potential)

4: share 73%. 6: share 22%. other: share 5%.


# Polymorphs of PdO (±1.3 kJ/mol)

a) P4_2/mmc, 24.4 Å³ per formula unit, energy above the lowest 0.0 kJ/mol; a = 3.033 Å, c = 5.307 Å
   Pd (0.000, 0.500, 0.500): 4 O at 2.01 Å
   O (0.500, 0.500, 0.750): 4 Pd at 2.01 Å
b) Fm-3m, 22.3 Å³ per formula unit, energy above the lowest 99.6 kJ/mol; a = 4.466 Å
   Pd (0.500, 0.500, 0.000): 6 O at 2.23 Å
   O (0.000, 0.500, 0.000): 6 Pd at 2.23 Å


# Lowest-energy products of mixtures of solids, 0 K

3 PdO + Na2O → Na2Pd3O4   -1.15 ± 0.15 eV
6 P2S3 + 3 Pr2S3 → 2 P + P4S3 + 6 PrPS4   -4.16 ± 1.4 eV
Lu2Se3 + 2 Tb → Lu + LuSe + 2 TbSe   -1.25 ± 0.3 eV
NiBr2 + ThBr4: no products of lower energy found
3 Sb2Se3 + Rb2Se → 2 RbSb3Se5   -1.23 ± 0.5 eV
AuCl3 + NiCl2: no products of lower energy found
AuBr3 + RuBr3: no products of lower energy found
Gd2O3 + 2 GeO2 → Gd2Ge2O7   -1.08 ± 0.18 eV


PdO + 3 CoO → Pd + Co3O4   -1.21 ± 0.16 eV
Pr2S3 + SnS: no products of lower energy found
SnTe + Ho2Te3: no products of lower energy found


# Polymorphs of PdO2 (±7 meV/atom)

1) P4_2/mnm, 31.2 Å³ per formula unit, energy above the lowest 0 meV/atom; a = 4.484 Å, c = 3.106 Å
   Pd (0.500, 0.500, 0.500): 6 O at 1.96–1.97 Å
   O (0.192, 0.808, 0.500): 3 Pd at 1.96–1.97 Å
2) Fm-3m, 30.5 Å³ per formula unit, energy above the lowest 335 meV/atom; a = 4.960 Å
   Pd (0.000, 0.000, 0.500): 8 O at 2.15 Å
   O (0.750, 0.250, 0.250): 4 Pd at 2.15 Å


# Bond lengths by coordination number

| bond | neighbours | average length, median (Å) | average length, middle 80% (Å) | crystals | example |
| --- | --- | --- | --- | --- | --- |
| Pd(II)–O | 4 | 2.02 | 2.00–2.05 | 43 | NaPd6LuO8 |